Relaxed crystal structures (computed, ±0.05 eV per atom)

KMo8O12
Space group P4 (No. 75), 21 atoms in the conventional cell
Cell: a = 9.733 Å, c = 2.927 Å
K ×1 at 0.0000 0.0000 0.0212; neighbours 12 O at 2.80–3.38 Å
Mo ×4 at 0.8729 0.6299 0.3999; neighbours 4 O at 1.86–2.19 Å, 2 Mo at 2.54–2.72 Å
Mo ×4 at 0.6259 0.8910 0.0293; neighbours 5 O at 2.04–2.11 Å, 2 Mo at 2.54–2.72 Å
O ×4 at 0.5392 0.7732 0.5278; neighbours 3 Mo at 1.95–2.04 Å
O ×4 at 0.9694 0.2447 0.5261; neighbours 3 Mo at 2.00–2.08 Å, 2 K at 2.80 Å
O ×4 at 0.2648 0.7757 0.9787; neighbours 3 Mo at 1.86–2.19 Å, 1 K at 3.38 Å
Volume 277.2 Å³ per formula unit, formation energy -36.03 eV per formula unit

Be13W
Space group P1 (No. 1), 56 atoms in the conventional cell
Cell: a = 8.456 Å, b = 8.666 Å, c = 8.769 Å, α = 62.91 °, β = 86.53 °, γ = 61.19 °
Be ×1 at 0.4790 0.7259 0.8476; neighbours 9 Be at 2.00–2.33 Å, 1 W at 2.85 Å
Be ×1 at 0.9698 0.6112 0.6469; neighbours 7 Be at 2.04–2.31 Å, 3 W at 2.51–2.68 Å
Be ×1 at 0.3117 0.2273 0.5554; neighbours 9 Be at 2.04–2.32 Å, 2 W at 2.60–2.72 Å
Be ×1 at 0.6972 0.7113 0.7178; neighbours 10 Be at 2.09–2.37 Å
Be ×1 at 0.6419 0.9324 0.2928; neighbours 8 Be at 2.16–2.39 Å, 1 W at 2.74 Å
Be ×1 at 0.8361 0.7848 0.1459; neighbours 7 Be at 2.02–2.28 Å, 1 W at 2.49 Å
Be ×1 at 0.3238 0.4646 0.1385; neighbours 9 Be at 2.01–2.31 Å, 1 W at 2.51 Å
Be ×1 at 0.5269 0.2289 0.6505; neighbours 8 Be at 2.03–2.29 Å, 2 W at 2.51–2.71 Å
Be ×1 at 0.7116 0.7206 0.9825; neighbours 11 Be at 2.04–2.40 Å
Be ×1 at 0.6250 0.7110 0.2493; neighbours 11 Be at 2.16–2.39 Å
Be ×1 at 0.4441 0.8017 0.4139; neighbours 8 Be at 2.09–2.39 Å, 1 W at 2.90 Å
Be ×1 at 0.8425 0.3747 0.4329; neighbours 10 Be at 2.09–2.37 Å
Be ×1 at 0.8964 0.1914 0.3049; neighbours 9 Be at 2.13–2.40 Å, 1 W at 2.75 Å
Be ×1 at 0.1882 0.3460 0.0904; neighbours 8 Be at 2.00–2.26 Å, 2 W at 2.60 Å
Be ×1 at 0.6239 0.2007 0.2677; neighbours 10 Be at 2.13–2.31 Å, 1 W at 2.46 Å
Be ×1 at 0.7354 0.1849 0.5022; neighbours 11 Be at 2.03–2.33 Å
Be ×1 at 0.5138 0.9686 0.7654; neighbours 9 Be at 2.04–2.28 Å, 1 W at 2.75 Å
Be ×1 at 0.6063 0.0290 0.5298; neighbours 9 Be at 2.04–2.32 Å
Be ×1 at 0.3465 0.0295 0.1500; neighbours 8 Be at 2.11–2.39 Å, 1 W at 2.44 Å
Be ×1 at 0.2323 0.8774 0.5501; neighbours 6 Be at 2.04–2.31 Å, 2 W at 2.43–2.63 Å
Be ×1 at 0.6071 0.5036 0.1837; neighbours 7 Be at 2.18–2.40 Å
Be ×1 at 0.7542 0.4560 0.9816; neighbours 9 Be at 2.01–2.29 Å, 1 W at 2.51 Å
Be ×1 at 0.1239 0.1986 0.4185; neighbours 9 Be at 2.14–2.39 Å
Be ×1 at 0.7457 0.5987 0.5224; neighbours 10 Be at 2.20–2.38 Å
Be ×1 at 0.3858 0.1569 0.3319; neighbours 9 Be at 2.09–2.39 Å
Be ×1 at 0.9181 0.4588 0.1784; neighbours 10 Be at 2.04–2.31 Å
Be ×1 at 0.1033 0.7588 0.1790; neighbours 9 Be at 2.08–2.22 Å, 2 W at 2.60–2.71 Å
Be ×1 at 0.5032 0.3349 0.8193; neighbours 6 Be at 2.02–2.33 Å, 4 W at 2.45–2.66 Å
Be ×1 at 0.4452 0.3756 0.3808; neighbours 11 Be at 2.04–2.39 Å, 1 W at 2.51 Å
Be ×1 at 0.0317 0.6451 0.0347; neighbours 9 Be at 2.02–2.39 Å, 1 W at 2.37 Å
Be ×1 at 0.5188 0.5929 0.6868; neighbours 8 Be at 2.06–2.34 Å, 2 W at 2.73–2.83 Å
Be ×1 at 0.1170 0.9301 0.2882; neighbours 7 Be at 2.15–2.31 Å, 2 W at 2.45–2.65 Å
Be ×1 at 0.0023 0.0415 0.6205; neighbours 9 Be at 2.03–2.37 Å, 1 W at 2.74 Å
Be ×1 at 0.9697 0.8884 0.5139; neighbours 8 Be at 2.05–2.33 Å, 2 W at 2.56–2.65 Å
Be ×1 at 0.9200 0.3556 0.8065; neighbours 8 Be at 2.14–2.39 Å, 2 W at 2.53–2.76 Å
Be ×1 at 0.0295 0.2292 0.0765; neighbours 9 Be at 2.00–2.31 Å, 2 W at 2.54–2.77 Å
Be ×1 at 0.9882 0.9404 0.8934; neighbours 7 Be at 2.12–2.28 Å, 2 W at 2.50–2.80 Å
Be ×1 at 0.5865 0.0219 0.9679; neighbours 6 Be at 2.10–2.24 Å, 2 W at 2.48–2.66 Å
Be ×1 at 0.7759 0.2432 0.7147; neighbours 8 Be at 2.15–2.37 Å, 1 W at 2.69 Å
Be ×1 at 0.4246 0.8826 0.9947; neighbours 10 Be at 2.04–2.25 Å, 1 W at 2.53 Å
Be ×1 at 0.9421 0.7608 0.3673; neighbours 5 Be at 2.07–2.18 Å, 2 W at 2.38–2.72 Å
Be ×1 at 0.8401 0.8700 0.7483; neighbours 9 Be at 2.22–2.40 Å, 1 W at 2.69 Å
Be ×1 at 0.1325 0.4693 0.3187; neighbours 8 Be at 2.09–2.38 Å, 1 W at 2.80 Å
Be ×1 at 0.1423 0.0131 0.0081; neighbours 10 Be at 2.00–2.39 Å, 2 W at 2.59 Å
Be ×1 at 0.3651 0.7173 0.2426; neighbours 11 Be at 2.13–2.37 Å, 1 W at 2.55 Å
Be ×1 at 0.2804 0.7456 0.9941; neighbours 8 Be at 2.01–2.20 Å, 1 W at 2.44 Å
Be ×1 at 0.2213 0.0226 0.7556; neighbours 7 Be at 2.16–2.28 Å, 1 W at 2.62 Å
Be ×1 at 0.5698 0.4880 0.4796; neighbours 10 Be at 2.13–2.31 Å, 1 W at 2.47 Å
Be ×1 at 0.5212 0.4458 0.9823; neighbours 8 Be at 2.00–2.31 Å, 2 W at 2.44–2.51 Å
Be ×1 at 0.4548 0.2306 0.0648; neighbours 9 Be at 2.01–2.25 Å, 3 W at 2.53–2.79 Å
Be ×1 at 0.9605 0.5304 0.9032; neighbours 10 Be at 2.00–2.28 Å, 2 W at 2.58–2.72 Å
Be ×1 at 0.0443 0.3847 0.5725; neighbours 7 Be at 2.04–2.39 Å, 2 W at 2.46–2.87 Å
W ×1 at 0.2516 0.5798 0.5222; neighbours 16 Be at 2.38–2.90 Å, 2 W at 2.78–2.86 Å
W ×1 at 0.2081 0.6295 0.8164; neighbours 16 Be at 2.37–2.85 Å, 2 W at 2.78–2.93 Å
W ×1 at 0.8086 0.1145 0.0608; neighbours 17 Be at 2.46–2.76 Å
W ×1 at 0.2542 0.2634 0.8355; neighbours 16 Be at 2.44–2.77 Å, 2 W at 2.86–2.93 Å
Volume 122.7 Å³ per formula unit, formation energy 1.04 eV per formula unit

LiVP4O12
Space group C2/c (No. 15), 72 atoms in the conventional cell
Cell: a = 14.002 Å, b = 7.663 Å, c = 9.683 Å, β = 112.57 °
Li ×4 at 0.0000 0.0000 0.0000; neighbours 4 O at 2.05–2.15 Å
V ×4 at 0.5000 0.8888 0.7500; neighbours 6 O at 1.95–2.04 Å
P ×8 at 0.8468 0.4563 0.4056; neighbours 4 O at 1.48–1.59 Å
P ×8 at 0.8388 0.8293 0.3462; neighbours 4 O at 1.47–1.59 Å
O ×8 at 0.9412 0.8018 0.3320; neighbours 1 P at 1.51 Å, 1 V at 1.99 Å, 1 Li at 2.15 Å
O ×8 at 0.8788 0.3982 0.5632; neighbours 1 P at 1.48 Å, 1 V at 1.95 Å
O ×8 at 0.7463 0.3495 0.3169; neighbours 2 P at 1.57 Å
O ×8 at 0.8043 0.6503 0.3956; neighbours 2 P at 1.59 Å
O ×8 at 0.5763 0.0592 0.6659; neighbours 1 P at 1.49 Å, 1 V at 2.04 Å
O ×8 at 0.6555 0.4736 0.0514; neighbours 1 P at 1.47 Å, 1 Li at 2.05 Å
Volume 239.8 Å³ per formula unit, formation energy -44.34 eV per formula unit

Li8CrO6
Space group P6_3cm (No. 185), 30 atoms in the conventional cell
Cell: a = 5.471 Å, c = 10.651 Å
Li ×6 at 0.6862 0.6862 0.2668; neighbours 4 O at 1.95–2.03 Å
Li ×6 at 0.6066 0.6066 0.6289; neighbours 4 O at 1.93–2.19 Å
Li ×4 at 0.6667 0.3333 0.9066; neighbours 4 O at 1.95–2.02 Å
Cr ×2 at 0.0000 0.0000 0.4951; neighbours 4 O at 1.76–1.82 Å
O ×6 at 0.6911 0.6911 0.4502; neighbours 1 Cr at 1.76 Å, 4 Li at 1.95 Å
O ×4 at 0.6667 0.3333 0.7170; neighbours 7 Li at 1.93–2.02 Å
O ×2 at 0.0000 0.0000 0.6658; neighbours 1 Cr at 1.82 Å, 6 Li at 2.03–2.19 Å
Volume 138.0 Å³ per formula unit, formation energy -32.00 eV per formula unit
Same arrangement of atoms: Li8GeO6, Li8TiS6, Li8SiO6, Li8CoO6

Cs4BaV6O18
Space group R3c (No. 161), 174 atoms in the conventional cell
Cell: a = 13.896 Å, c = 19.724 Å
Cs ×6 at 0.3333 0.6667 0.1669; neighbours 9 O at 3.09–3.86 Å
Cs ×18 at 0.9291 0.2534 0.1599; neighbours 12 O at 3.02–3.81 Å
Ba ×6 at 0.3333 0.6667 0.9347; neighbours 9 O at 2.76–2.84 Å
V ×18 at 0.4820 0.3883 0.1921; neighbours 4 O at 1.65–1.80 Å
V ×18 at 0.5381 0.6097 0.3003; neighbours 4 O at 1.63–1.80 Å
O ×18 at 0.3420 0.9978 0.0116; neighbours 2 V at 1.79 Å, 3 Cs at 3.15–3.81 Å
O ×18 at 0.2157 0.7820 0.9562; neighbours 1 V at 1.65 Å, 1 Ba at 2.84 Å, 2 Cs at 3.03–3.06 Å
O ×18 at 0.5184 0.4834 0.2618; neighbours 2 V at 1.80 Å, 3 Cs at 3.34–3.86 Å
O ×18 at 0.1825 0.6258 0.5415; neighbours 1 V at 1.65 Å, 1 Ba at 2.82 Å, 2 Cs at 3.05–3.10 Å
O ×18 at 0.4356 0.8539 0.8540; neighbours 1 V at 1.66 Å, 1 Ba at 2.76 Å, 2 Cs at 3.02–3.51 Å
O ×18 at 0.5413 0.6946 0.2420; neighbours 1 V at 1.63 Å, 3 Cs at 3.09–3.40 Å
Volume 549.8 Å³ per formula unit, formation energy -74.06 eV per formula unit

CeSe2
Space group P1 (No. 1), 24 atoms in the conventional cell
Cell: a = 7.472 Å, b = 7.705 Å, c = 13.124 Å, α = 95.38 °, β = 92.04 °, γ = 108.24 °
Ce ×1 at 0.0441 0.3308 0.0787; neighbours 7 Se at 2.85–3.06 Å
Ce ×1 at 0.4828 0.6176 0.8829; neighbours 8 Se at 2.91–3.57 Å
Ce ×1 at 0.3476 0.8824 0.2731; neighbours 7 Se at 2.81–3.26 Å
Ce ×1 at 0.5575 0.9219 0.5594; neighbours 8 Se at 3.00–3.91 Å
Ce ×1 at 0.6372 0.1644 0.8467; neighbours 8 Se at 2.88–3.88 Å
Ce ×1 at 0.6094 0.4290 0.1984; neighbours 7 Se at 2.91–3.43 Å
Ce ×1 at 0.1298 0.0906 0.7044; neighbours 7 Se at 2.75–3.05 Å
Ce ×1 at 0.1349 0.3412 0.4133; neighbours 7 Se at 2.90–3.20 Å
Se ×1 at 0.7620 0.9693 0.9965; neighbours 1 Se at 2.49 Å, 3 Ce at 2.88–3.07 Å
Se ×1 at 0.4970 0.5118 0.5418; neighbours 2 Se at 2.50–2.55 Å, 2 Ce at 2.99–3.03 Å
Se ×1 at 0.3846 0.6401 0.0953; neighbours 4 Ce at 2.87–3.04 Å
Se ×1 at 0.6901 0.1775 0.3870; neighbours 1 Se at 2.84 Å, 4 Ce at 3.07–3.43 Å
Se ×1 at 0.7798 0.4938 0.9949; neighbours 4 Ce at 2.89–3.06 Å
Se ×1 at 0.2784 0.2166 0.9212; neighbours 4 Ce at 2.97–3.09 Å
Se ×1 at 0.8967 0.2933 0.6002; neighbours 1 Se at 2.40 Å, 4 Ce at 3.05–3.88 Å
Se ×1 at 0.1980 0.9917 0.4924; neighbours 4 Ce at 2.92–3.26 Å
Se ×1 at 0.5172 0.6518 0.3727; neighbours 1 Se at 2.55 Å, 4 Ce at 2.86–3.20 Å
Se ×1 at 0.0112 0.3920 0.7757; neighbours 1 Se at 2.40 Å, 3 Ce at 2.83–3.57 Å
Se ×1 at 0.2300 0.1789 0.2232; neighbours 4 Ce at 2.81–2.94 Å
Se ×1 at 0.7817 0.8618 0.7459; neighbours 4 Ce at 2.75–3.17 Å
Se ×1 at 0.0051 0.5658 0.2726; neighbours 4 Ce at 2.91–3.06 Å
Se ×1 at 0.3229 0.8430 0.7445; neighbours 4 Ce at 2.80–3.08 Å
Se ×1 at 0.4897 0.3619 0.7035; neighbours 1 Se at 2.50 Å, 4 Ce at 2.84–3.91 Å
Se ×1 at 0.7122 0.0728 0.1757; neighbours 2 Se at 2.49–2.84 Å, 3 Ce at 3.05 Å
Volume 89.1 Å³ per formula unit, formation energy -5.15 eV per formula unit

* * *

Relaxed crystal structures (±5 kJ/mol per atom)

Eu2AuSb
Space group Fm-3m (No. 225), 16 atoms in the conventional cell
Cell: a = 7.692 Å
Eu ×8 at 0.2500 0.7500 0.7500; neighbours 4 Au at 3.33 Å, 4 Sb at 3.33 Å, 6 Eu at 3.85 Å
Sb ×4 at 0.0000 0.0000 0.0000; neighbours 8 Eu at 3.33 Å
Au ×4 at 0.5000 0.0000 0.0000; neighbours 8 Eu at 3.33 Å
Volume 113.8 Å³ per formula unit, formation energy -388 kJ/mol

C4SBr4
Space group Pc (No. 7), 18 atoms in the conventional cell
Cell: a = 8.762 Å, b = 3.922 Å, c = 12.347 Å, β = 111.74 °
C ×2 at 0.3717 0.8569 0.2976; neighbours 1 C at 1.37 Å, 1 S at 1.72 Å, 1 Br at 1.86 Å
C ×2 at 0.1333 0.7006 0.1448; neighbours 2 C at 1.37–1.43 Å, 1 Br at 1.86 Å
C ×2 at 0.0705 0.8410 0.2207; neighbours 1 C at 1.37 Å, 1 S at 1.72 Å, 1 Br at 1.86 Å
C ×2 at 0.3091 0.7089 0.1898; neighbours 2 C at 1.37–1.43 Å, 1 Br at 1.86 Å
S ×2 at 0.2209 0.9877 0.3457; neighbours 2 C at 1.72 Å
Br ×2 at 0.0034 0.5246 0.9995; neighbours 1 C at 1.86 Å
Br ×2 at 0.8511 0.8760 0.2031; neighbours 1 C at 1.86 Å
Br ×2 at 0.4386 0.5377 0.1118; neighbours 1 C at 1.86 Å
Br ×2 at 0.5909 0.9261 0.3911; neighbours 1 C at 1.86 Å
Volume 197.1 Å³ per formula unit, formation energy 187 kJ/mol